Relaxed crystal structures (computed, ±5 kJ/mol per atom)

Mg7Al
Space group P-6m2 (No. 187), 8 atoms in the conventional cell
Cell: a = 6.276 Å, c = 5.092 Å
Mg ×3 at 0.9992 0.4996 0.0000
Mg ×3 at 0.1645 0.8355 0.5000
Mg ×1 at 0.6667 0.3333 0.5000
Al ×1 at 0.0000 0.0000 0.0000
Volume 173.7 Å³ per formula unit, formation energy 8 kJ/mol

---

Mg3Al
Space group Pmm2 (No. 25), 4 atoms in the conventional cell
Cell: a = 3.118 Å, b = 5.006 Å, c = 5.330 Å
Mg ×1 at 0.5000 0.5000 0.6677
Mg ×1 at 0.5000 0.0000 0.3285
Mg ×1 at 0.0000 0.0000 0.8373
Al ×1 at 0.0000 0.5000 0.1665
Volume 83.2 Å³ per formula unit, formation energy 8 kJ/mol

---

Mg16MnAl12
Space group I-43m (No. 217), 58 atoms in the conventional cell
Cell: a = 10.450 Å
Mg ×24 at 0.6432 0.0417 0.6432
Mg ×8 at 0.1692 0.8308 0.1692
Mn ×2 at 0.5000 0.5000 0.5000
Al ×24 at 0.5903 0.7757 0.5903
Volume 570.6 Å³ per formula unit, formation energy -29 kJ/mol

---

Mg16MnAl12
Space group R3m (No. 160), 87 atoms in the conventional cell
Cell: a = 14.685 Å, c = 9.138 Å
Mg ×3 at 0.0000 0.0000 0.0038
Mg ×9 at 0.5653 0.7826 0.7803
Mg ×9 at 0.7352 0.8676 0.5501
Mg ×9 at 0.2008 0.1004 0.5063
Mg ×18 at 0.3603 0.0389 0.6379
Mn ×3 at 0.0000 0.0000 0.6886
Al ×9 at 0.8751 0.9375 0.2986
Al ×9 at 0.4171 0.2086 0.3949
Al ×18 at 0.1831 0.0009 0.8151
Volume 568.9 Å³ per formula unit, formation energy -44 kJ/mol

---

Mg14MnAl
Space group P-6m2 (No. 187), 16 atoms in the conventional cell
Cell: a = 6.276 Å, c = 10.134 Å
Mg ×3 at 0.6653 0.8326 0.0000
Mg ×3 at 0.6675 0.8338 0.5000
Mg ×6 at 0.8300 0.1700 0.2505
Mg ×2 at 0.3333 0.6667 0.2504
Mn ×1 at 0.6667 0.3333 0.5000
Al ×1 at 0.6667 0.3333 0.0000
Volume 345.7 Å³ per formula unit, formation energy 48 kJ/mol

---

MgMn2Al2O6
Space group P1 (No. 1), 11 atoms in the conventional cell
Cell: a = 4.929 Å, b = 5.433 Å, c = 5.652 Å, α = 69.08 °, β = 67.35 °, γ = 64.67 °
Mg ×1 at 0.6430 0.3212 0.2322
Mn ×1 at 0.2712 0.9120 0.4522
Mn ×1 at 0.4793 0.0516 0.8843
Al ×1 at 0.0600 0.6220 0.1001
Al ×1 at 0.9338 0.4801 0.6591
O ×1 at 0.9791 0.7221 0.7863
O ×1 at 0.3466 0.7107 0.1307
O ×1 at 0.7593 0.7109 0.3943
O ×1 at 0.3185 0.2388 0.5590
O ×1 at 0.7133 0.2766 0.8839
O ×1 at 0.0836 0.2666 0.1817
Volume 122.9 Å³ per formula unit, formation energy -2905 kJ/mol